Crystal structures (calculated, ±0.7 kcal/mol per atom)

### MnFe3Nb8O24
Space group P2 (No. 3), 36 atoms in the conventional cell
Cell: a = 5.038 Å, b = 5.727 Å, c = 14.254 Å, β = 90.21 °
Mn ×1 at 0.0000 0.8261 0.5000; neighbours 6 O at 2.12–2.20 Å
Nb ×2 at 0.9998 0.3184 0.6624; neighbours 6 O at 1.80–2.27 Å
Nb ×2 at 0.5014 0.1806 0.8397; neighbours 6 O at 1.80–2.27 Å
Nb ×2 at 0.5016 0.6819 0.3373; neighbours 6 O at 1.80–2.28 Å
Nb ×2 at 0.9990 0.8186 0.1599; neighbours 6 O at 1.80–2.27 Å
Fe ×1 at 0.0000 0.3327 0.0000; neighbours 6 O at 2.09–2.13 Å
Fe ×1 at 0.5000 0.1719 0.5000; neighbours 6 O at 2.10–2.14 Å
Fe ×1 at 0.5000 0.6654 0.0000; neighbours 6 O at 2.09–2.13 Å
O ×2 at 0.8236 0.1033 0.9042; neighbours 2 Nb at 1.91–2.07 Å, 1 Fe at 2.09 Å
O ×2 at 0.3189 0.3981 0.5972; neighbours 2 Nb at 1.92–2.08 Å, 1 Fe at 2.11 Å
O ×2 at 0.6767 0.8950 0.0959; neighbours 2 Nb at 1.91–2.08 Å, 1 Fe at 2.09 Å
O ×2 at 0.1827 0.6024 0.4012; neighbours 2 Nb at 1.91–2.08 Å, 1 Mn at 2.12 Å
O ×2 at 0.8305 0.1223 0.2432; neighbours 3 Nb at 1.95–2.27 Å
O ×2 at 0.3313 0.3757 0.2546; neighbours 3 Nb at 1.94–2.28 Å
O ×2 at 0.6694 0.8765 0.7573; neighbours 3 Nb at 1.95–2.27 Å
O ×2 at 0.1682 0.6235 0.7448; neighbours 3 Nb at 1.95–2.27 Å
O ×2 at 0.8434 0.1200 0.5818; neighbours 1 Nb at 1.80 Å, 1 Fe at 2.10 Å, 1 Mn at 2.20 Å
O ×2 at 0.3461 0.3825 0.9193; neighbours 1 Nb at 1.80 Å, 2 Fe at 2.11–2.13 Å
O ×2 at 0.6486 0.8873 0.4177; neighbours 1 Nb at 1.80 Å, 1 Fe at 2.14 Å, 1 Mn at 2.15 Å
O ×2 at 0.1537 0.6158 0.0805; neighbours 1 Nb at 1.80 Å, 2 Fe at 2.11–2.13 Å
Volume 411.3 Å³ per formula unit, formation energy -2182 kcal/mol

---

### SrPS3
Space group P2_1/c (No. 14), 20 atoms in the conventional cell
Cell: a = 6.635 Å, b = 7.526 Å, c = 11.314 Å, β = 124.22 °
Sr ×4 at 0.2908 0.3885 0.2505; neighbours 9 S at 3.04–3.80 Å
P ×4 at 0.6276 0.3922 0.0655; neighbours 3 S at 2.01–2.03 Å, 1 P at 2.21 Å
S ×4 at 0.4049 0.2994 0.5565; neighbours 1 P at 2.03 Å, 3 Sr at 3.04–3.17 Å
S ×4 at 0.8599 0.0043 0.7609; neighbours 1 P at 2.01 Å, 3 Sr at 3.04–3.80 Å
S ×4 at 0.7814 0.1904 0.4633; neighbours 1 P at 2.02 Å, 3 Sr at 3.13–3.16 Å
Volume 116.8 Å³ per formula unit, formation energy -155 kcal/mol

---

### LiMoP2O7
Space group P2_1/c (No. 14), 44 atoms in the conventional cell
Cell: a = 7.031 Å, b = 8.352 Å, c = 8.996 Å, β = 113.67 °
Li ×4 at 0.2808 0.0429 0.1595; neighbours 5 O at 1.90–2.48 Å
Mo ×4 at 0.2402 0.4202 0.1113; neighbours 6 O at 2.07–2.16 Å
P ×4 at 0.4590 0.7247 0.5308; neighbours 4 O at 1.51–1.59 Å
P ×4 at 0.0608 0.7265 0.2495; neighbours 4 O at 1.47–1.59 Å
O ×4 at 0.5168 0.5951 0.6599; neighbours 1 P at 1.52 Å, 1 Li at 2.02 Å, 1 Mo at 2.09 Å
O ×4 at 0.4198 0.8871 0.5859; neighbours 1 P at 1.51 Å, 1 Mo at 2.11 Å, 1 Li at 2.48 Å
O ×4 at 0.6138 0.7673 0.9516; neighbours 1 P at 1.52 Å, 1 Mo at 2.07 Å, 1 Li at 2.16 Å
O ×4 at 0.7506 0.3474 0.5994; neighbours 2 P at 1.59 Å
O ×4 at 0.8819 0.1216 0.8045; neighbours 1 P at 1.47 Å, 1 Li at 1.90 Å
O ×4 at 0.8832 0.7687 0.8058; neighbours 1 P at 1.53 Å, 1 Li at 2.05 Å, 1 Mo at 2.08 Å
O ×4 at 0.9830 0.4110 0.8770; neighbours 1 P at 1.56 Å, 2 Mo at 2.14 Å
Volume 121.0 Å³ per formula unit, formation energy -597 kcal/mol

---

### Gd3MnGaS7
Space group P6_3 (No. 173), 24 atoms in the conventional cell
Cell: a = 9.688 Å, c = 6.107 Å
Gd ×6 at 0.1524 0.3785 0.2328; neighbours 8 S at 2.76–3.68 Å
Mn ×2 at 0.0000 0.0000 0.0429; neighbours 6 S at 2.52–2.62 Å
Ga ×2 at 0.3333 0.6667 0.6559; neighbours 4 S at 2.24–2.27 Å
S ×6 at 0.1035 0.2455 0.8069; neighbours 2 Mn at 2.52–2.62 Å, 4 Gd at 2.80–3.68 Å
S ×6 at 0.4300 0.5192 0.5003; neighbours 1 Ga at 2.27 Å, 3 Gd at 2.76–2.98 Å
S ×2 at 0.3333 0.6667 0.0227; neighbours 1 Ga at 2.24 Å, 3 Gd at 2.76 Å
Volume 248.2 Å³ per formula unit, formation energy -518 kcal/mol